Polymorphs of NaCo2O4 (calculated, ±7 meV/atom)

1) Pm, 74.3 Å³ per formula unit, energy above the lowest 27 meV/atom; a = 4.809 Å, b = 2.823 Å, c = 5.728 Å, β = 107.2 °
   Na (0.841, 0.000, 0.494): 6 O at 2.35–2.45 Å
   Co (0.499, 0.500, 0.992): 6 O at 1.88 Å
   Co (0.002, 0.000, 0.007): 6 O at 1.87–1.90 Å
   O (0.401, 0.000, 0.172): 3 Co at 1.87–1.89 Å, 1 Na at 2.36 Å
   O (0.893, 0.500, 0.181): 3 Co at 1.89 Å, 2 Na at 2.35 Å
   O (0.609, 0.000, 0.822): 3 Co at 1.88 Å, 1 Na at 2.45 Å
   O (0.098, 0.500, 0.823): 3 Co at 1.88 Å, 2 Na at 2.38 Å

2) R3m, 68.5 Å³ per formula unit, energy above the lowest 140 meV/atom; a = 2.833 Å, c = 29.563 Å
   Na (0.000, 0.000, 0.416): 6 O at 2.29–2.35 Å
   Co (0.333, 0.667, 0.660): 6 O at 1.86–1.94 Å
   Co (0.000, 0.000, 0.508): 6 O at 1.85–1.94 Å
   O (0.667, 0.333, 0.630): 3 Co at 1.86 Å
   O (0.333, 0.667, 0.473): 3 Co at 1.94 Å, 3 Na at 2.35 Å
   O (0.667, 0.333, 0.538): 3 Co at 1.85 Å
   O (0.333, 0.667, 0.361): 3 Co at 1.94 Å, 3 Na at 2.29 Å

3) P-6m2, 68.2 Å³ per formula unit, energy above the lowest 127 meV/atom; a = 2.838 Å, c = 9.776 Å
   Na (0.667, 0.333, 0.000): 6 O at 2.30 Å
   Co (0.333, 0.667, 0.271): 6 O at 1.86–1.94 Å
   O (0.000, 0.000, 0.165): 3 Co at 1.94 Å, 3 Na at 2.30 Å
   O (0.667, 0.333, 0.361): 3 Co at 1.86 Å

4) Pmmn, 74.5 Å³ per formula unit, energy above the lowest 0 meV/atom; a = 5.585 Å, b = 11.025 Å, c = 4.838 Å; origin choice 2
   Na (0.750, 0.750, 0.648): 6 O at 2.33–2.43 Å
   Na (0.250, 0.750, 0.029): 6 O at 2.33–2.44 Å
   Co (0.500, 0.000, 0.500): 6 O at 1.87–1.89 Å
   Co (0.250, 0.003, 0.998): 6 O at 1.87–1.90 Å
   O (0.498, 0.910, 0.833): 3 Co at 1.88 Å, 2 Na at 2.43 Å
   O (0.750, 0.085, 0.670): 3 Co at 1.87 Å, 1 Na at 2.33 Å
   O (0.750, 0.589, 0.337): 3 Co at 1.87 Å, 1 Na at 2.33 Å

Polymorphs of NaCo3O4 (±5 kJ/mol)

1) Pmn2_1, 99.0 Å³ per formula unit, relative energy 40.5 kJ/mol; a = 6.698 Å, b = 5.640 Å, c = 5.240 Å
   Na (0.000, 0.331, 0.986): 5 O at 2.24–2.92 Å
   Co (0.000, 0.681, 0.497): 4 O at 1.86–1.88 Å
   Co (0.747, 0.830, 0.994): 4 O at 1.96–1.98 Å
   O (0.000, 0.712, 0.853): 3 Co at 1.88–1.96 Å, 1 Na at 2.26 Å
   O (0.000, 0.354, 0.430): 3 Co at 1.87–1.98 Å, 2 Na at 2.33–2.92 Å
   O (0.717, 0.154, 0.865): 3 Co at 1.86–1.96 Å, 1 Na at 2.24 Å
2) P4_122, 74.9 Å³ per formula unit, relative energy 0.0 kJ/mol; a = 5.963 Å, c = 8.427 Å
   Na (0.756, 0.000, 0.750): 6 O at 2.23–2.31 Å
   Co (0.500, 0.760, 0.000): 6 O at 2.07–2.25 Å
   Co (0.500, 0.259, 0.000): 6 O at 1.93–1.98 Å
   Co (0.748, 0.000, 0.250): 6 O at 2.01–2.19 Å
   O (0.492, 0.723, 0.734): 5 Co at 1.93–2.25 Å, 1 Na at 2.28 Å
   O (0.723, 0.025, 0.013): 4 Co at 1.93–2.14 Å, 2 Na at 2.23–2.31 Å

Polymorphs of NaCo3O6 (±1.5 kcal/mol)

1) P1, 101.8 Å³ per formula unit, energy above the lowest 80.2 kcal/mol; a = 5.620 Å, b = 6.155 Å, c = 6.640 Å, α = 99.2 °, β = 90.5 °, γ = 115.6 °
   Na: 7 to 8 O at 2.25–2.99 Å
   Co: 4 to 6 O at 1.77–2.24 Å, 0 to 1 Co at 2.47 Å
   O: 0 to 1 O at 1.44–1.49 Å, 1 to 3 Co at 1.77–2.24 Å, 0 to 2 Na at 2.25–2.99 Å
2) P1, 103.7 Å³ per formula unit, energy above the lowest 57.3 kcal/mol; a = 4.742 Å, b = 5.182 Å, c = 5.268 Å, α = 63.9 °, β = 69.1 °, γ = 66.1 °
   Na: 8 O at 2.24–3.02 Å
   Co: 4 to 6 O at 1.74–2.18 Å
   O: 2 to 3 Co at 1.74–2.18 Å, 1 to 2 Na at 2.24–3.02 Å, 0 to 1 O at 1.47 Å
3) R3, 95.2 Å³ per formula unit, energy above the lowest 37.6 kcal/mol; a = 4.917 Å, c = 13.642 Å
   Na: 9 O at 2.14–2.99 Å
   Co: 6 O at 1.83–2.15 Å
   O: 3 Co at 1.83–2.15 Å, 1 to 2 Na at 2.14–2.99 Å
4) P1, 95.2 Å³ per formula unit, energy above the lowest 37.6 kcal/mol; a = 4.914 Å, b = 4.915 Å, c = 5.355 Å, α = 117.1 °, β = 90.1 °, γ = 120.0 °
   Na: 9 O at 2.14–2.99 Å
   Co: 6 O at 1.83–2.16 Å
   O: 3 Co at 1.83–2.16 Å, 1 to 2 Na at 2.14–2.99 Å
5) C2/m, 111.6 Å³ per formula unit, energy above the lowest 0.0 kcal/mol; a = 4.832 Å, b = 8.361 Å, c = 5.758 Å, β = 106.4 °
   Na: 6 O at 2.40–2.42 Å
   Co: 6 O at 1.87 Å
   O: 3 Co at 1.87 Å, 1 Na at 2.40–2.42 Å
6) P1, 107.7 Å³ per formula unit, energy above the lowest 49.0 kcal/mol; a = 4.854 Å, b = 4.864 Å, c = 10.668 Å, α = 91.5 °, β = 101.3 °, γ = 118.3 °
   Na: 5 to 7 O at 2.28–2.77 Å
   Co: 5 to 6 O at 1.84–2.39 Å
   O: 0 to 1 O at 1.41–1.43 Å, 1 to 5 Co at 1.84–2.39 Å, 0 to 3 Na at 2.28–2.77 Å